Relaxed crystal structure (computed, ±0.7 kcal/mol per atom)

### Sn2Cl4O3
Space group P1 (No. 1), 36 atoms in the conventional cell
Cell: a = 6.397 Å, b = 10.573 Å, c = 13.454 Å, α = 89.27 °, β = 87.69 °, γ = 89.52 °
Sn ×1 at 0.2840 0.0868 0.5506; neighbours 2 O at 2.13–2.26 Å, 2 Cl at 2.57–2.99 Å
Sn ×1 at 0.2133 0.5886 0.4496; neighbours 2 O at 2.13–2.27 Å, 2 Cl at 2.57–2.98 Å
Sn ×1 at 0.7147 0.9149 0.4499; neighbours 2 O at 2.13–2.26 Å, 2 Cl at 2.57–2.99 Å
Sn ×1 at 0.7871 0.4136 0.5500; neighbours 2 O at 2.13–2.27 Å, 2 Cl at 2.57–2.98 Å
Sn ×1 at 0.8230 0.4852 0.2781; neighbours 1 O at 1.94 Å, 4 Cl at 2.27–3.34 Å
Sn ×1 at 0.6767 0.9767 0.7218; neighbours 1 O at 1.94 Å, 4 Cl at 2.27–3.33 Å
Sn ×1 at 0.1777 0.5171 0.7214; neighbours 1 O at 1.94 Å, 4 Cl at 2.27–3.34 Å
Sn ×1 at 0.3220 0.0255 0.2787; neighbours 1 O at 1.94 Å, 4 Cl at 2.27–3.33 Å
Cl ×1 at 0.6052 0.6578 0.2662; neighbours 1 Sn at 2.29 Å
Cl ×1 at 0.8916 0.1475 0.7357; neighbours 1 Sn at 2.29 Å
Cl ×1 at 0.3959 0.3448 0.7336; neighbours 1 Sn at 2.29 Å
Cl ×1 at 0.1066 0.8551 0.2638; neighbours 1 Sn at 2.29 Å
Cl ×1 at 0.1936 0.2019 0.2047; neighbours 1 Sn at 2.27 Å
Cl ×1 at 0.3069 0.6877 0.7980; neighbours 1 Sn at 2.27 Å
Cl ×1 at 0.8059 0.8010 0.7966; neighbours 1 Sn at 2.27 Å
Cl ×1 at 0.6930 0.3150 0.2013; neighbours 1 Sn at 2.27 Å
Cl ×1 at 0.9162 0.1224 0.4223; neighbours 3 Sn at 2.57–3.33 Å
Cl ×1 at 0.5796 0.6203 0.5772; neighbours 3 Sn at 2.57–3.34 Å
Cl ×1 at 0.0821 0.8795 0.5783; neighbours 3 Sn at 2.57–3.33 Å
Cl ×1 at 0.4209 0.3819 0.4225; neighbours 3 Sn at 2.57–3.34 Å
Cl ×1 at 0.6232 0.9761 0.1884; neighbours 1 Sn at 2.30 Å
Cl ×1 at 0.8774 0.4646 0.8115; neighbours 1 Sn at 2.30 Å
Cl ×1 at 0.3753 0.0264 0.8120; neighbours 1 Sn at 2.30 Å
Cl ×1 at 0.1238 0.5374 0.1883; neighbours 1 Sn at 2.30 Å
O ×1 at 0.9227 0.4803 0.4124; neighbours 3 Sn at 1.94–2.27 Å
O ×1 at 0.5775 0.9780 0.5874; neighbours 3 Sn at 1.94–2.26 Å
O ×1 at 0.0777 0.5218 0.5872; neighbours 3 Sn at 1.94–2.27 Å
O ×1 at 0.4209 0.0235 0.4131; neighbours 3 Sn at 1.94–2.26 Å
O ×1 at 0.4621 0.3074 0.9803; neighbours 1 O at 1.21 Å
O ×1 at 0.0281 0.7989 0.0207; neighbours 1 O at 1.21 Å
O ×1 at 0.5390 0.6849 0.0190; neighbours 1 O at 1.21 Å
O ×1 at 0.9733 0.1933 0.9795; neighbours 1 O at 1.21 Å
O ×1 at 0.8396 0.1133 0.9859; neighbours 1 O at 1.21 Å
O ×1 at 0.6697 0.6019 0.0195; neighbours 1 O at 1.21 Å
O ×1 at 0.1623 0.8783 0.0119; neighbours 1 O at 1.21 Å
O ×1 at 0.3316 0.3906 0.9825; neighbours 1 O at 1.21 Å
Volume 227.3 Å³ per formula unit, formation energy -202 kcal/mol